Relaxed crystal structures (computed, machine-learned potential, ±1.2 kcal/mol per atom)

### IO3
Space group P-1 (No. 2), 16 atoms in the conventional cell
Cell: a = 4.980 Å, b = 6.705 Å, c = 6.769 Å, α = 96.94 °, β = 96.70 °, γ = 105.25 °
I ×2 at 0.0034 0.1693 0.6702; neighbours 6 O at 1.80–1.95 Å, 1 I at 3.02 Å
I ×2 at 0.7957 0.6575 0.7758; neighbours 5 O at 1.74–2.32 Å
O ×2 at 0.2214 0.9820 0.5847; neighbours 2 I at 1.94 Å
O ×2 at 0.7946 0.9518 0.7979; neighbours 2 I at 1.92–1.96 Å
O ×2 at 0.8464 0.3055 0.1454; neighbours 1 I at 1.74 Å
O ×2 at 0.7863 0.6348 0.4833; neighbours 2 I at 1.94–1.96 Å
O ×2 at 0.2646 0.2882 0.8890; neighbours 2 I at 1.80–2.32 Å
O ×2 at 0.2551 0.6898 0.3034; neighbours 2 I at 1.80–2.27 Å
Volume 53.5 Å³ per formula unit, formation energy -9 kcal/mol

---

### Na3H19P2O16
Space group P2_1/c (No. 14), 160 atoms in the conventional cell
Cell: a = 6.048 Å, b = 31.161 Å, c = 8.535 Å, β = 114.00 °
Na ×4 at 0.2330 0.2415 0.3734; neighbours 6 O at 2.34–2.44 Å
Na ×4 at 0.5034 0.3335 0.3253; neighbours 6 O at 2.34–2.53 Å
Na ×4 at 0.1952 0.5171 0.9064; neighbours 6 O at 2.33–2.43 Å
P ×4 at 0.9822 0.1089 0.0962; neighbours 4 O at 1.50–1.60 Å
P ×4 at 0.7748 0.1637 0.2778; neighbours 4 O at 1.51–1.65 Å
H ×4 at 0.3697 0.1167 0.1454; neighbours 1 O at 1.02 Å
H ×4 at 0.3395 0.3050 0.6142; neighbours 1 O at 0.98 Å
H ×4 at 0.0700 0.2988 0.5640; neighbours 1 O at 0.97 Å
H ×4 at 0.5455 0.1678 0.4989; neighbours 1 O at 0.98 Å
H ×4 at 0.2839 0.1556 0.4618; neighbours 1 O at 0.96 Å
H ×4 at 0.0379 0.3277 0.3238; neighbours 1 O at 0.97 Å
H ×4 at 0.9934 0.3205 0.1361; neighbours 1 O at 0.97 Å
H ×4 at 0.7280 0.2674 0.5558; neighbours 1 O at 0.98 Å
H ×4 at 0.7229 0.2453 0.3875; neighbours 1 O at 0.97 Å
H ×4 at 0.2472 0.4125 0.2559; neighbours 1 O at 0.98 Å
H ×4 at 0.5231 0.4193 0.3780; neighbours 1 O at 0.97 Å
H ×4 at 0.8081 0.4632 0.7342; neighbours 1 O at 0.98 Å
H ×4 at 0.6303 0.4955 0.7550; neighbours 1 O at 0.97 Å
H ×4 at 0.1036 0.6028 0.7316; neighbours 1 O at 0.97 Å
H ×4 at 0.1268 0.6070 0.9163; neighbours 1 O at 0.98 Å
H ×4 at 0.6251 0.5683 0.1108; neighbours 1 O at 0.97 Å
H ×4 at 0.5891 0.5662 0.9195; neighbours 1 O at 0.98 Å
H ×4 at 0.7658 0.5260 0.3881; neighbours 1 O at 0.96 Å
H ×4 at 0.7736 0.4772 0.4334; neighbours 1 O at 0.97 Å
O ×4 at 0.9109 0.1397 0.9489; neighbours 1 P at 1.50 Å, 1 Na at 2.40 Å
O ×4 at 0.8325 0.0691 0.0679; neighbours 1 P at 1.50 Å
O ×4 at 0.2544 0.0944 0.1565; neighbours 1 H at 1.02 Å, 1 P at 1.58 Å
O ×4 at 0.9883 0.1336 0.2620; neighbours 2 P at 1.60–1.65 Å
O ×4 at 0.8498 0.2096 0.2707; neighbours 1 P at 1.51 Å, 1 Na at 2.34 Å
O ×4 at 0.5412 0.1518 0.1270; neighbours 1 P at 1.52 Å, 1 Na at 2.53 Å
O ×4 at 0.7811 0.1513 0.4505; neighbours 1 P at 1.51 Å
O ×4 at 0.2204 0.2830 0.6066; neighbours 2 H at 0.97 Å, 2 Na at 2.37–2.40 Å
O ×4 at 0.4095 0.1755 0.5280; neighbours 2 H at 0.96–0.98 Å, 2 Na at 2.38–2.44 Å
O ×4 at 0.0973 0.3114 0.2521; neighbours 2 H at 0.97 Å, 2 Na at 2.38–2.41 Å
O ×4 at 0.6358 0.2646 0.4323; neighbours 2 H at 0.97 Å, 2 Na at 2.34–2.39 Å
O ×4 at 0.4132 0.4077 0.2685; neighbours 2 H at 0.97 Å, 1 Na at 2.38 Å
O ×4 at 0.7968 0.4857 0.8101; neighbours 2 H at 0.97 Å, 2 Na at 2.40 Å
O ×4 at 0.0713 0.5872 0.8186; neighbours 2 H at 0.97 Å, 1 Na at 2.33 Å
O ×4 at 0.5976 0.5488 0.0168; neighbours 2 H at 0.97 Å, 2 Na at 2.36–2.43 Å
O ×4 at 0.7117 0.4980 0.3400; neighbours 2 H at 0.96 Å, 1 Na at 2.43 Å
Volume 367.4 Å³ per formula unit, formation energy -1414 kcal/mol